# Crystal structure (computed, ±0.7 kcal/mol per atom)

MoW2Te4Se2
Space group P3m1 (No. 156), 9 atoms in the conventional cell
Cell: a = 3.428 Å, c = 29.496 Å
Te ×1 at 0.6667 0.3333 0.0569; neighbours 3 Mo at 2.70 Å
Te ×1 at 0.6667 0.3333 0.5125; neighbours 3 W at 2.70 Å
Te ×1 at 0.6667 0.3333 0.1813; neighbours 3 Mo at 2.70 Å
Te ×1 at 0.6667 0.3333 0.6372; neighbours 3 W at 2.70 Å
Mo ×1 at 0.3333 0.6667 0.1191; neighbours 6 Te at 2.70 Å, 6 Mo at 3.43 Å
W ×1 at 0.3333 0.6667 0.5749; neighbours 6 Te at 2.70 Å, 6 W at 3.43 Å
W ×1 at 0.6667 0.3333 0.3470; neighbours 6 Se at 2.56 Å
Se ×1 at 0.3333 0.6667 0.4019; neighbours 3 W at 2.56 Å
Se ×1 at 0.3333 0.6667 0.2920; neighbours 3 W at 2.56 Å
Volume 300.2 Å³ per formula unit, formation energy -65 kcal/mol